Relaxed crystal structure (computed, machine-learned potential, ±0.03 eV/atom)

Ba6Nd2Al4O15
Space group P2/c (No. 13), 54 atoms in the conventional cell
Cell: a = 7.907 Å, b = 5.934 Å, c = 18.433 Å, β = 91.40 °
Ba ×4 at 0.4968 0.2427 0.0829
Ba ×4 at 0.0309 0.2495 0.0916
Ba ×2 at 0.0000 0.2800 0.7500
Ba ×2 at 0.5000 0.3296 0.7500
Nd ×4 at 0.2460 0.2518 0.9101
Al ×4 at 0.2471 0.2536 0.5586
Al ×4 at 0.2205 0.2247 0.2654
O ×2 at 0.0000 0.7939 0.7500
O ×4 at 0.2355 0.4963 0.0063
O ×4 at 0.0601 0.2353 0.6096
O ×4 at 0.2351 0.9775 0.9968
O ×4 at 0.3042 0.6798 0.6852
O ×4 at 0.2470 0.5641 0.8334
O ×4 at 0.2727 0.0361 0.8046
O ×4 at 0.4569 0.2431 0.5946
Volume 432.3 Å³ per formula unit, formation energy -3.397 eV/atom